# Crystal structures (computed, ±1.2 kcal/mol per atom)

### Pb3Bi2S6
Space group C2/m (No. 12), 44 atoms in the conventional cell
Cell: a = 13.474 Å, b = 4.057 Å, c = 20.706 Å, β = 92.71 °
Bi ×4 at 0.0957 0.5000 0.1353
Bi ×4 at 0.1416 0.0000 0.5502
Pb ×4 at 0.4235 0.0000 0.6338
Pb ×4 at 0.1350 0.0000 0.9539
Pb ×4 at 0.3234 0.0000 0.2356
S ×4 at 0.1828 0.5000 0.2512
S ×4 at 0.2362 0.0000 0.1025
S ×4 at 0.2311 0.0000 0.4150
S ×4 at 0.0629 0.0000 0.6649
S ×2 at 0.0000 0.5000 0.0000
S ×4 at 0.4646 0.5000 0.1649
S ×2 at 0.0000 0.5000 0.5000
Volume 282.7 Å³ per formula unit, formation energy -101 kcal/mol

---

### Pb7Bi4Se13
Space group C2/m (No. 12), 48 atoms in the conventional cell
Cell: a = 14.013 Å, b = 4.208 Å, c = 23.385 Å, β = 96.74 °
Bi ×4 at 0.2578 0.5000 0.9132
Bi ×4 at 0.4406 0.5000 0.6236
Pb ×2 at 0.0000 0.5000 0.0000
Pb ×4 at 0.1463 0.5000 0.5418
Pb ×4 at 0.0232 0.0000 0.8383
Pb ×4 at 0.2405 0.0000 0.7139
Se ×4 at 0.1320 0.0000 0.9600
Se ×4 at 0.3796 0.0000 0.8808
Se ×4 at 0.2896 0.0000 0.5913
Se ×4 at 0.1507 0.5000 0.8056
Se ×4 at 0.0777 0.5000 0.6531
Se ×2 at 0.0000 0.0000 0.5000
Se ×4 at 0.3827 0.5000 0.7325
Volume 684.7 Å³ per formula unit, formation energy -230 kcal/mol

---

### Pb2Bi2Se5
Space group P-3m1 (No. 164), 9 atoms in the conventional cell
Cell: a = 4.205 Å, c = 16.518 Å
Bi ×2 at 0.0000 0.0000 0.6664
Pb ×2 at 0.3333 0.6667 0.1100
Se ×2 at 0.6667 0.3333 0.5747
Se ×2 at 0.3333 0.6667 0.7817
Se ×1 at 0.0000 0.0000 0.0000
Volume 253.0 Å³ per formula unit, formation energy -82 kcal/mol

---

### PbBi2Se4
Space group R-3m (No. 166), 21 atoms in the conventional cell
Cell: a = 4.174 Å, c = 39.088 Å
Bi ×6 at 0.0000 0.0000 0.4288
Pb ×3 at 0.3333 0.6667 0.6667
Se ×6 at 0.6667 0.3333 0.4681
Se ×6 at 0.6667 0.3333 0.6201
Volume 196.6 Å³ per formula unit, formation energy -59 kcal/mol

---

### Pb2Bi2Te5
Space group P-3m1 (No. 164), 9 atoms in the conventional cell
Cell: a = 4.416 Å, c = 18.008 Å
Bi ×2 at 0.3333 0.6667 0.6107
Te ×2 at 0.6667 0.3333 0.0728
Te ×2 at 0.6667 0.3333 0.7061
Te ×1 at 0.0000 0.0000 0.5000
Pb ×2 at 0.0000 0.0000 0.8383
Volume 304.1 Å³ per formula unit, formation energy -43 kcal/mol

---

### PbBi6Te10
Space group R-3m (No. 166), 51 atoms in the conventional cell
Cell: a = 4.398 Å, c = 101.865 Å
Bi ×6 at 0.6667 0.3333 0.0388
Bi ×6 at 0.6667 0.3333 0.0977
Bi ×6 at 0.3333 0.6667 0.1962
Te ×6 at 0.3333 0.6667 0.3144
Te ×6 at 0.6667 0.3333 0.2778
Te ×6 at 0.3333 0.6667 0.2525
Te ×6 at 0.6667 0.3333 0.2159
Te ×6 at 0.6667 0.3333 0.1540
Pb ×3 at 0.0000 0.0000 0.0000
Volume 568.9 Å³ per formula unit, formation energy -76 kcal/mol

---

### PbBi4Te7
Space group P-3m1 (No. 164), 12 atoms in the conventional cell
Cell: a = 4.405 Å, c = 23.882 Å
Bi ×2 at 0.3333 0.6667 0.8349
Bi ×2 at 0.6667 0.3333 0.4159
Te ×2 at 0.6667 0.3333 0.6558
Te ×2 at 0.3333 0.6667 0.0805
Te ×2 at 0.0000 0.0000 0.2364
Te ×1 at 0.0000 0.0000 0.5000
Pb ×1 at 0.0000 0.0000 0.0000
Volume 401.3 Å³ per formula unit, formation energy -56 kcal/mol

---

### Pd3Bi
Space group Pmma (No. 51), 16 atoms in the conventional cell
Cell: a = 9.335 Å, b = 5.758 Å, c = 4.913 Å
Bi ×2 at 0.7500 0.0000 0.6438
Bi ×2 at 0.5000 0.5000 0.0000
Pd ×4 at 0.7500 0.7502 0.1530
Pd ×2 at 0.0000 0.0000 0.0000
Pd ×2 at 0.2500 0.5000 0.3558
Pd ×4 at 0.0000 0.2495 0.5000
Volume 66.0 Å³ per formula unit, formation energy -27 kcal/mol

* * *

# Crystal structures (±0.05 eV/atom)

Pd5Bi3
Space group P-6m2 (No. 187), 8 atoms in the conventional cell
Cell: a = 4.145 Å, c = 10.964 Å
Bi ×1 at 0.0000 0.0000 0.5000; neighbours 6 Pd at 2.78 Å
Bi ×2 at 0.3333 0.6667 0.2278; neighbours 9 Pd at 2.68–3.46 Å
Pd ×2 at 0.6667 0.3333 0.1188; neighbours 5 Pd at 2.61–2.77 Å, 3 Bi at 2.68 Å
Pd ×2 at 0.6667 0.3333 0.6285; neighbours 2 Pd at 2.77–2.82 Å, 6 Bi at 2.78–2.86 Å
Pd ×1 at 0.0000 0.0000 0.0000; neighbours 6 Pd at 2.72 Å, 6 Bi at 3.46 Å
Volume 163.2 Å³ per formula unit, formation energy -0.182 eV/atom

Pd8Bi3
Space group R3 (No. 146), 132 atoms in the conventional cell
Cell: a = 7.798 Å, c = 42.488 Å
Bi ×9 at 0.6541 0.6732 0.3394; neighbours 12 Pd at 2.78–3.22 Å
Bi ×9 at 0.9859 0.6464 0.5060; neighbours 12 Pd at 2.77–3.21 Å
Bi ×3 at 0.6667 0.3333 0.4093; neighbours 10 Pd at 2.73–2.83 Å
Bi ×3 at 0.6667 0.3333 0.6023; neighbours 10 Pd at 2.68–2.79 Å
Bi ×3 at 0.0000 0.0000 0.4273; neighbours 11 Pd at 2.67–3.33 Å
Bi ×3 at 0.0000 0.0000 0.5762; neighbours 11 Pd at 2.72–3.57 Å
Bi ×3 at 0.3333 0.6667 0.4355; neighbours 10 Pd at 2.68–2.80 Å
Bi ×3 at 0.3333 0.6667 0.5925; neighbours 14 Pd at 2.67–3.57 Å
Pd ×9 at 0.6678 0.0443 0.3723; neighbours 4 Bi at 2.75–3.17 Å, 8 Pd at 2.79–3.05 Å
Pd ×9 at 0.0025 0.2919 0.5393; neighbours 5 Bi at 2.76–3.57 Å, 8 Pd at 2.79–3.04 Å
Pd ×9 at 0.6647 0.6948 0.4049; neighbours 4 Bi at 2.68–2.83 Å, 9 Pd at 2.84–3.13 Å
Pd ×9 at 0.9959 0.6366 0.5717; neighbours 4 Bi at 2.67–2.82 Å, 9 Pd at 2.83–3.18 Å
Pd ×9 at 0.6800 0.0292 0.4398; neighbours 4 Bi at 2.67–2.82 Å, 9 Pd at 2.82–3.44 Å
Pd ×9 at 0.0158 0.3196 0.6068; neighbours 4 Bi at 2.67–2.81 Å, 9 Pd at 2.82–3.38 Å
Pd ×9 at 0.6323 0.6770 0.4728; neighbours 5 Bi at 2.79–3.33 Å, 8 Pd at 2.82–3.23 Å
Pd ×9 at 0.9643 0.6223 0.6395; neighbours 5 Bi at 2.78–3.37 Å, 8 Pd at 2.82–3.26 Å
Pd ×3 at 0.6667 0.3333 0.4735; neighbours 4 Bi at 2.73–2.83 Å, 7 Pd at 2.79–2.82 Å
Pd ×3 at 0.6667 0.3333 0.5392; neighbours 4 Bi at 2.68–2.84 Å, 7 Pd at 2.79–2.83 Å
Pd ×3 at 0.0000 0.0000 0.3607; neighbours 4 Bi at 2.78–2.83 Å, 9 Pd at 2.82–3.26 Å
Pd ×3 at 0.0000 0.0000 0.4923; neighbours 5 Bi at 2.76–3.57 Å, 9 Pd at 2.83–3.44 Å
Pd ×3 at 0.0000 0.0000 0.6403; neighbours 4 Bi at 2.72–2.84 Å, 7 Pd at 2.79–2.82 Å
Pd ×3 at 0.3333 0.6667 0.3725; neighbours 4 Bi at 2.68–2.85 Å, 7 Pd at 2.79–2.84 Å
Pd ×3 at 0.3333 0.6667 0.5262; neighbours 4 Bi at 2.77–2.82 Å, 9 Pd at 2.82–3.23 Å
Pd ×3 at 0.3333 0.6667 0.6576; neighbours 4 Bi at 2.77 Å, 9 Pd at 2.83–3.38 Å
Volume 186.5 Å³ per formula unit, formation energy -0.294 eV/atom

PmPd2Bi
Space group Fm-3m (No. 225), 16 atoms in the conventional cell
Cell: a = 6.882 Å
Pm ×4 at 0.0000 0.0000 0.0000; neighbours 8 Pd at 2.98 Å, 6 Bi at 3.44 Å, 12 Pm at 4.87 Å
Bi ×4 at 0.5000 0.5000 0.5000; neighbours 8 Pd at 2.98 Å, 6 Pm at 3.44 Å
Pd ×8 at 0.7500 0.2500 0.7500; neighbours 4 Pm at 2.98 Å, 4 Bi at 2.98 Å, 6 Pd at 3.44 Å
Volume 81.5 Å³ per formula unit, formation energy -0.826 eV/atom
Same arrangement of atoms: CsK2As, YRh2Cd, YbPrRh2, TbCu2Al

PrPd2Bi
Space group Fm-3m (No. 225), 16 atoms in the conventional cell
Cell: a = 6.923 Å
Pr ×4 at 0.0000 0.0000 0.0000; neighbours 8 Pd at 3.00 Å, 6 Bi at 3.46 Å, 12 Pr at 4.90 Å
Bi ×4 at 0.5000 0.5000 0.5000; neighbours 8 Pd at 3.00 Å, 6 Pr at 3.46 Å
Pd ×8 at 0.7500 0.7500 0.7500; neighbours 4 Bi at 3.00 Å, 4 Pr at 3.00 Å, 6 Pd at 3.46 Å
Volume 82.9 Å³ per formula unit, formation energy -0.829 eV/atom
Same arrangement of atoms: GdThRu2, MgTbRh2, YZrTc2, NpScTc2

PrPdBi
Space group F-43m (No. 216), 12 atoms in the conventional cell
Cell: a = 6.747 Å
Pr ×4 at 0.5000 0.5000 0.5000; neighbours 4 Pd at 2.92 Å, 6 Bi at 3.37 Å, 12 Pr at 4.77 Å
Bi ×4 at 0.5000 0.5000 0.0000; neighbours 4 Pd at 2.92 Å, 6 Pr at 3.37 Å
Pd ×4 at 0.7500 0.2500 0.2500; neighbours 4 Pr at 2.92 Å, 4 Bi at 2.92 Å
Volume 76.8 Å³ per formula unit, formation energy -1.108 eV/atom
Same arrangement of atoms: CsRbP, HoPdBi, BaZrNi, YCdB

PdPtBi2
Space group P-3m1 (No. 164), 4 atoms in the conventional cell
Cell: a = 4.258 Å, c = 5.588 Å
Bi ×2 at 0.3333 0.6667 0.2457; neighbours 3 Pt at 2.82 Å, 3 Pd at 2.84 Å, 3 Bi at 3.69 Å
Pd ×1 at 0.0000 0.0000 0.5000; neighbours 2 Pt at 2.79 Å, 6 Bi at 2.84 Å
Pt ×1 at 0.0000 0.0000 0.0000; neighbours 2 Pd at 2.79 Å, 6 Bi at 2.82 Å
Volume 87.7 Å³ per formula unit, formation energy -0.257 eV/atom
Same arrangement of atoms: NiAuSn2